# V3Fe polymorphs (calculated, from a machine-learned potential, ±0.6 kcal/mol)

a) Pm-3n, 50.7 Å³ per formula unit, relative energy 0.0 kcal/mol
   V: 10 V at 2.33–2.85 Å, 4 Fe at 2.61 Å
   Fe: 12 V at 2.61 Å
b) Fm-3m, 50.2 Å³ per formula unit, relative energy 1.7 kcal/mol
   V: 4 Fe at 2.54 Å, 10 V at 2.54–2.93 Å
   V: 8 V at 2.54 Å, 6 Fe at 2.93 Å
   Fe: 14 V at 2.54–2.93 Å

* * *

# Crystal structures (±0.05 eV per atom)

MgFe4V6O24
Space group P-1 (No. 2), 35 atoms in the conventional cell
Cell: a = 6.574 Å, b = 8.159 Å, c = 9.645 Å, α = 105.94 °, β = 105.06 °, γ = 105.12 °
Mg ×1 at 0.0000 0.5000 0.5000; neighbours 6 O at 2.06–2.13 Å
V ×2 at 0.7911 0.3254 0.7320; neighbours 5 O at 1.64–2.71 Å
V ×2 at 0.8787 0.8863 0.6578; neighbours 4 O at 1.63–1.82 Å
V ×2 at 0.3866 0.7473 0.8630; neighbours 4 O at 1.64–1.76 Å
Fe ×2 at 0.3694 0.9616 0.6049; neighbours 6 O at 1.78–2.07 Å
Fe ×2 at 0.0578 0.2093 0.0194; neighbours 6 O at 1.81–2.18 Å
O ×2 at 0.8368 0.6712 0.5742; neighbours 1 V at 1.63 Å, 1 Mg at 2.06 Å
O ×2 at 0.2240 0.5532 0.7216; neighbours 1 V at 1.64 Å, 1 Mg at 2.11 Å
O ×2 at 0.7869 0.2812 0.5352; neighbours 1 V at 1.82 Å, 1 Fe at 1.88 Å, 1 Mg at 2.13 Å
O ×2 at 0.6651 0.9649 0.5661; neighbours 2 V at 1.82–2.71 Å, 2 Fe at 1.88–2.07 Å
O ×2 at 0.6520 0.7551 0.9724; neighbours 1 V at 1.76 Å, 1 Fe at 1.83 Å
O ×2 at 0.4684 0.7882 0.2717; neighbours 1 V at 1.70 Å, 1 Fe at 1.90 Å
O ×2 at 0.1119 0.0084 0.6445; neighbours 1 V at 1.65 Å, 1 Fe at 1.94 Å
O ×2 at 0.0834 0.0720 0.1444; neighbours 1 V at 1.78 Å, 2 Fe at 1.86–2.18 Å
O ×2 at 0.5538 0.1015 0.2320; neighbours 1 V at 1.75 Å, 1 Fe at 1.78 Å
O ×2 at 0.1711 0.4585 0.1877; neighbours 1 V at 1.64 Å, 1 Fe at 2.02 Å
O ×2 at 0.9956 0.2746 0.8527; neighbours 1 V at 1.75 Å, 1 Fe at 1.81 Å
O ×2 at 0.2288 0.8111 0.9723; neighbours 1 V at 1.73 Å, 1 Fe at 1.87 Å
Volume 448.6 Å³ per formula unit, formation energy -67.69 eV per formula unit

PbMn6O12
Space group P-1 (No. 2), 38 atoms in the conventional cell
Cell: a = 7.951 Å, b = 8.021 Å, c = 8.159 Å, α = 103.86 °, β = 109.00 °, γ = 114.32 °
Mn ×2 at 0.8216 0.3269 0.8192; neighbours 6 O at 1.86–1.94 Å
Mn ×2 at 0.9977 0.8133 0.4741; neighbours 6 O at 1.84–1.95 Å
Mn ×2 at 0.3282 0.1459 0.4717; neighbours 6 O at 1.88–1.96 Å
Mn ×2 at 0.5096 0.0035 0.1807; neighbours 6 O at 1.87–1.93 Å
Mn ×2 at 0.1518 0.6619 0.8166; neighbours 6 O at 1.87–2.10 Å
Mn ×2 at 0.6636 0.4792 0.4744; neighbours 6 O at 1.86–1.95 Å
Pb ×2 at 0.7184 0.7317 0.0114; neighbours 8 O at 2.42–3.01 Å
O ×2 at 0.6429 0.2883 0.9367; neighbours 3 Mn at 1.92–1.95 Å, 1 Pb at 2.98 Å
O ×2 at 0.0210 0.9938 0.3487; neighbours 3 Mn at 1.94–1.96 Å, 1 Pb at 2.56 Å
O ×2 at 0.3589 0.3298 0.3500; neighbours 3 Mn at 1.94 Å, 1 Pb at 2.68 Å
O ×2 at 0.6241 0.3110 0.6020; neighbours 3 Mn at 1.88 Å
O ×2 at 0.2923 0.9814 0.6038; neighbours 3 Mn at 1.88 Å
O ×2 at 0.3127 0.9577 0.2697; neighbours 3 Mn at 1.87–1.89 Å
O ×2 at 0.6428 0.2886 0.2705; neighbours 3 Mn at 1.88–1.92 Å, 1 Pb at 2.95 Å
O ×2 at 0.9836 0.6394 0.2695; neighbours 3 Mn at 1.84–2.01 Å, 1 Pb at 2.93 Å
O ×2 at 0.3215 0.9804 0.9445; neighbours 3 Mn at 1.92–2.10 Å, 1 Pb at 2.42 Å
O ×2 at 0.9707 0.6207 0.9369; neighbours 3 Mn at 1.94–1.96 Å, 1 Pb at 2.68 Å
O ×2 at 0.6930 0.6632 0.3524; neighbours 3 Mn at 1.94 Å, 1 Pb at 3.01 Å
O ×2 at 0.9559 0.6420 0.5964; neighbours 3 Mn at 1.86 Å
Volume 202.0 Å³ per formula unit, formation energy -35.21 eV per formula unit

Li5Mn5O12
Space group P-1 (No. 2), 22 atoms in the conventional cell
Cell: a = 4.911 Å, b = 4.972 Å, c = 10.213 Å, α = 84.73 °, β = 80.76 °, γ = 61.10 °
Li ×2 at 0.0547 0.3230 0.7928; neighbours 4 O at 1.91–1.99 Å
Li ×2 at 0.6239 0.3098 0.2095; neighbours 4 O at 1.92–1.98 Å
Li ×1 at 0.0000 0.0000 0.0000; neighbours 6 O at 1.98–2.13 Å
Mn ×2 at 0.8365 0.3318 0.5003; neighbours 6 O at 1.87–1.94 Å
Mn ×2 at 0.3368 0.3252 0.0001; neighbours 6 O at 1.90–1.92 Å
Mn ×1 at 0.5000 0.0000 0.5000; neighbours 6 O at 1.91–2.10 Å
O ×2 at 0.9568 0.3673 0.1045; neighbours 2 Mn at 1.90–1.92 Å, 3 Li at 1.92–2.10 Å
O ×2 at 0.6697 0.3751 0.8952; neighbours 2 Mn at 1.90–1.91 Å, 3 Li at 1.92–2.13 Å
O ×2 at 0.8944 0.6416 0.3967; neighbours 3 Mn at 1.87–2.10 Å, 1 Li at 1.91 Å
O ×2 at 0.5309 0.3441 0.4024; neighbours 3 Mn at 1.91–1.96 Å, 1 Li at 1.95 Å
O ×2 at 0.8096 0.9947 0.5941; neighbours 3 Mn at 1.90 Å
O ×2 at 0.6241 0.9969 0.1024; neighbours 2 Mn at 1.91 Å, 3 Li at 1.98–1.99 Å
Volume 215.4 Å³ per formula unit, formation energy -45.22 eV per formula unit

SrCoLaRuO6
Space group Pc (No. 7), 20 atoms in the conventional cell
Cell: a = 5.554 Å, b = 5.569 Å, c = 9.601 Å, β = 125.29 °
Sr ×2 at 0.2546 0.2203 0.7500; neighbours 12 O at 2.48–3.23 Å
La ×2 at 0.7435 0.2871 0.2510; neighbours 12 O at 2.42–3.32 Å
Co ×2 at 0.0000 0.2469 0.0004; neighbours 6 O at 2.04–2.06 Å
Ru ×2 at 0.5002 0.2485 0.5002; neighbours 6 O at 1.94–1.96 Å
O ×2 at 0.1819 0.7589 0.7563; neighbours 1 Ru at 1.96 Å, 1 Co at 2.05 Å, 2 La at 2.42–3.16 Å, 2 Sr at 2.61–3.03 Å
O ×2 at 0.8043 0.7362 0.2436; neighbours 1 Ru at 1.94 Å, 1 Co at 2.04 Å, 2 Sr at 2.48–3.10 Å, 2 La at 2.53–3.09 Å
O ×2 at 0.2609 0.4645 0.5331; neighbours 1 Ru at 1.95 Å, 1 Co at 2.06 Å, 2 Sr at 2.50–3.22 Å, 2 La at 2.64–2.75 Å
O ×2 at 0.7419 0.0433 0.4622; neighbours 1 Ru at 1.95 Å, 1 Co at 2.05 Å, 2 La at 2.45–3.32 Å, 2 Sr at 2.69–2.76 Å
O ×2 at 0.3335 0.9685 0.5377; neighbours 1 Ru at 1.95 Å, 1 Co at 2.06 Å, 2 La at 2.45–3.32 Å, 2 Sr at 2.71–2.74 Å
O ×2 at 0.6791 0.5224 0.4656; neighbours 1 Ru at 1.95 Å, 1 Co at 2.06 Å, 2 Sr at 2.50–3.23 Å, 2 La at 2.63–2.76 Å
Volume 121.2 Å³ per formula unit, formation energy -22.92 eV per formula unit

Nb5BGe3
Space group P6_3/mcm (No. 193), 18 atoms in the conventional cell
Cell: a = 7.695 Å, c = 5.325 Å
Nb ×4 at 0.6667 0.3333 0.0000; neighbours 8 Nb at 2.66–3.25 Å, 6 Ge at 2.70 Å
Nb ×6 at 0.7554 0.7554 0.7500; neighbours 2 B at 2.31 Å, 5 Ge at 2.69–2.92 Å, 10 Nb at 3.25 Å
Ge ×6 at 0.4004 0.4004 0.7500; neighbours 9 Nb at 2.69–2.92 Å
B ×2 at 0.0000 0.0000 0.0000; neighbours 6 Nb at 2.31 Å
Volume 136.5 Å³ per formula unit, formation energy -6.00 eV per formula unit

YbCdHg2
Space group Fm-3m (No. 225), 16 atoms in the conventional cell
Cell: a = 7.108 Å
Yb ×4 at 0.5000 0.0000 0.5000; neighbours 8 Hg at 3.08 Å, 6 Cd at 3.55 Å
Cd ×4 at 0.5000 0.0000 0.0000; neighbours 8 Hg at 3.08 Å, 6 Yb at 3.55 Å
Hg ×8 at 0.7500 0.7500 0.2500; neighbours 4 Cd at 3.08 Å, 4 Yb at 3.08 Å
Volume 89.8 Å³ per formula unit, formation energy -1.85 eV per formula unit

CaW6H12Cl2
Space group P1 (No. 1), 21 atoms in the conventional cell
Cell: a = 2.904 Å, b = 8.430 Å, c = 10.583 Å, α = 72.82 °, β = 84.68 °, γ = 89.70 °
Ca ×1 at 0.3151 0.8373 0.9716; neighbours 3 H at 2.15–2.35 Å, 2 Ca at 2.90 Å, 12 W at 3.07–3.86 Å
H ×1 at 0.0256 0.3509 0.8651; neighbours 2 W at 1.81 Å
H ×1 at 0.8366 0.7410 0.8581; neighbours 1 W at 1.73 Å, 2 Ca at 2.15–2.22 Å
H ×1 at 0.5298 0.4262 0.8558; neighbours 1 W at 1.70 Å
H ×1 at 0.2824 0.2386 0.5081; neighbours 1 W at 1.91 Å
H ×1 at 0.0393 0.2850 0.5178; neighbours 1 W at 1.91 Å
H ×1 at 0.3521 0.7000 0.7163; neighbours 2 W at 1.83–1.91 Å
H ×1 at 0.3944 0.5595 0.0985; neighbours 2 W at 1.88–1.92 Å, 1 Ca at 2.35 Å
H ×1 at 0.3451 0.0345 0.2484; neighbours 3 W at 1.82–1.91 Å
H ×1 at 0.3257 0.5376 0.3346; neighbours 3 W at 1.87–2.25 Å
H ×1 at 0.5967 0.2818 0.7024; neighbours 3 W at 1.88–2.00 Å
H ×1 at 0.5990 0.0507 0.6085; neighbours 3 W at 1.90–1.94 Å
H ×1 at 0.4157 0.2522 0.0590; neighbours 3 W at 1.88–2.01 Å
W ×1 at 0.8638 0.0995 0.1332; neighbours 4 H at 1.82–2.01 Å, 1 Cl at 2.41 Å, 3 W at 2.61–2.96 Å, 2 Ca at 3.36–3.62 Å
W ×1 at 0.0748 0.1338 0.6907; neighbours 6 H at 1.88–2.00 Å, 6 W at 2.50–3.35 Å, 2 Ca at 3.40–3.80 Å
W ×1 at 0.8475 0.5696 0.2122; neighbours 4 H at 1.87–1.95 Å, 1 W at 2.47 Å, 1 Cl at 2.47 Å, 2 Ca at 3.07–3.36 Å
W ×1 at 0.8747 0.8460 0.6903; neighbours 4 H at 1.73–1.91 Å, 2 W at 2.50–3.35 Å, 1 Cl at 2.54 Å, 2 Ca at 3.24–3.33 Å
W ×1 at 0.5212 0.8096 0.2762; neighbours 2 H at 1.91–2.25 Å, 2 Cl at 2.45–2.53 Å, 2 W at 2.47–2.61 Å, 2 Ca at 3.27–3.73 Å
W ×1 at 0.5207 0.2159 0.8917; neighbours 5 H at 1.70–1.91 Å, 6 W at 2.73–2.96 Å, 2 Ca at 3.10–3.86 Å
Cl ×1 at 0.9310 0.7681 0.4748; neighbours 3 W at 2.45–2.54 Å
Cl ×1 at 0.8089 0.2623 0.2866; neighbours 2 W at 2.41–2.47 Å
Volume 246.4 Å³ per formula unit, formation energy 5.08 eV per formula unit

Na2Nb3O6
Space group P-31c (No. 163), 44 atoms in the conventional cell
Cell: a = 5.088 Å, c = 23.215 Å
Na ×2 at 0.0000 0.0000 0.7500; neighbours 6 O at 2.37 Å
Na ×4 at 0.6667 0.3333 0.5002; neighbours 6 O at 2.35–2.37 Å
Na ×2 at 0.6667 0.3333 0.7500; neighbours 6 O at 2.35 Å
Nb ×12 at 0.3249 0.9915 0.6250; neighbours 6 O at 2.09–2.12 Å
O ×12 at 0.3366 0.0069 0.8214; neighbours 3 Nb at 2.09–2.12 Å, 2 Na at 2.35–2.37 Å
O ×12 at 0.3403 0.0033 0.9286; neighbours 3 Nb at 2.09–2.12 Å, 2 Na at 2.35–2.37 Å
Volume 130.1 Å³ per formula unit, formation energy -27.84 eV per formula unit

* * *

# Li4Fe5V3O16 polymorphs (±18 kJ/mol)

1) Cm, 279.5 Å³ per formula unit, energy above the lowest 14.6 kJ/mol
   Li: 4 O at 1.77–1.97 Å
   V: 6 O at 1.72–2.15 Å, 0 to 1 V at 2.87 Å
   Fe: 6 O at 1.91–2.37 Å
   O: 1 to 3 Fe at 1.91–2.37 Å, 1 Li at 1.77–1.97 Å, 0 to 2 V at 1.72–2.15 Å
2) P1, 280.8 Å³ per formula unit, energy above the lowest 0.0 kJ/mol
   Li: 4 O at 1.78–2.00 Å
   V: 6 O at 1.70–2.26 Å, 0 to 1 V at 2.83 Å
   Fe: 6 O at 1.89–2.51 Å
   O: 1 to 3 Fe at 1.89–2.51 Å, 1 Li at 1.78–2.00 Å, 0 to 2 V at 1.70–2.26 Å